# QPdSn, Q = La, Ce, Pr, Nd, Sm, Gd, Tb, Dy, Ho and Er, space group Pnma (No. 62) (computed, ±5 kJ/mol per atom)

compound,a (Å),b (Å),c (Å),formation energy (kJ/mol)
LaPdSn,7.607,4.725,7.900,-295
CePdSn,7.460,4.682,7.892,-301
PrPdSn,7.416,4.669,7.886,-304
NdPdSn,7.368,4.654,7.875,-304
SmPdSn,7.281,4.623,7.873,-305
GdPdSn,7.212,4.595,7.874,-303
TbPdSn,7.156,4.583,7.860,-305
DyPdSn,7.109,4.575,7.857,-306
HoPdSn,7.071,4.568,7.846,-306
ErPdSn,7.039,4.560,7.836,-305